Lowest-energy products of mixtures of solids, 0 K (computed)

Fe2O3 + 3 Ca = 2 Fe + 3 CaO   -11.15 ± 0.16 eV
EuBr2 + Tb: no products of lower energy found
Na2S + Ba = 2 Na + BaS   -1.05 ± 0.14 eV
RhCl3 + 4 Tc = TcCl3 + Tc3Rh   -0.71 ± 0.16 eV
Cs2Se + OsSe2 = Os + Cs2Se3   -0.31 ± 0.2 eV
CaSe + Tm: no products of lower energy found
PdBr2 + AsBr3: no products of lower energy found
CF4 + Ti = C + TiF4   -7.35 ± 0.12 eV


MnTe + PtTe2: no products of lower energy found

TbBr3 + CoBr2: no products of lower energy found

K2Se + Re: no products of lower energy found


Be3N2 + Zn: no products of lower energy found
NdCl3 + ZnCl2: no products of lower energy found
Eu2O3 + 3 Ca = 2 Eu + 3 CaO   -239 ± 15 kJ/mol
CeF3 + Pb: no products of lower energy found
3 SnO2 + 4 La = 3 Sn + 2 La2O3   -1849 ± 20 kJ/mol
BaS + Ga: no products of lower energy found
DyF3 + HfF4: no products of lower energy found
MnCl2 + Pd: no products of lower energy found


SnS2 + W = Sn + WS2
Formation energies (kJ/mol): SnS2 -149; W 0; Sn 0; WS2 -259.
ΔE = 1×(0) + 1×(-259) − 1×(-149) − 1×(0) = -110 ± 13 kJ/mol

3 IrSe2 + 4 Dy = 3 Ir + 2 Dy2Se3
Formation energies (kJ/mol): IrSe2 -112.0; Dy 0.0; Ir 0.0; Dy2Se3 -1047.3.
ΔE = 3×(0.0) + 2×(-1047.3) − 3×(-112.0) − 4×(0.0) ≈ -1759 ± 50 kJ/mol

2 HfO2 + Gd2O3 = Gd2Hf2O7
Formation energies (kJ/mol): HfO2 -1122; Gd2O3 -1839; Gd2Hf2O7 -4116.
ΔE = 1×(-4116) − 2×(-1122) − 1×(-1839) = -33 ± 18 kJ/mol

Ho2O3 + Sm: no products of lower energy found


SiCl4 + PtCl2: no products of lower energy found
4 UTe3 + 6 Pt -> 3 PtTe2 + UPt3 + 3 UTe2   −2.94 ± 0.8 eV
TmCl3 + EuCl2: no products of lower energy found
B2S3 + Os: no products of lower energy found
2 TlCl3 + W -> Tl2WCl6   −3.11 ± 0.18 eV
3 CuSe + 2 Nd -> 3 Cu + Nd2Se3   −9.73 ± 0.3 eV
HfBr4 + CeBr3: no products of lower energy found
LaF3 + CuF2: no products of lower energy found
SiI4 + 2 Eu -> Si + 2 EuI2   −9.42 ± 0.14 eV
MoSe2 + 2 Mg -> Mo + 2 MgSe   −3.80 ± 0.19 eV


AlF3 + Ag: no products of lower energy found

3 PtSe2 + 4 Ti -> TiPt3 + 3 TiSe2
Formation energies (kcal/mol): PtSe2 −27; Ti 0; TiPt3 −78; TiSe2 −85.
ΔE = 1×(−78) + 3×(−85) − 3×(−27) − 4×(0) = −252 ± 11 kcal/mol

Ga2S3 + 3 Sr -> 2 Ga + 3 SrS
Formation energies (kcal/mol): Ga2S3 −100.0; Sr 0.0; Ga 0.0; SrS −114.6.
ΔE = 2×(0.0) + 3×(−114.6) − 1×(−100.0) − 3×(0.0) ≈ −244 ± 6 kcal/mol

La2Se3 + Ce -> CeSe + 2 LaSe
Formation energies (kcal/mol): La2Se3 −266; Ce 0; CeSe −100; LaSe −102.
ΔE = 1×(−100) + 2×(−102) − 1×(−266) − 1×(0) = −38 ± 5 kcal/mol

Pm2S3 + Nd2S3: no products of lower energy found

VCl5 + YCl3: no products of lower energy found

BeF2 + Au: no products of lower energy found

CoBr2 + Cd -> Co + CdBr2
Formation energies (kcal/mol): CoBr2 −48; Cd 0; Co 0; CdBr2 −73.
ΔE = 1×(0) + 1×(−73) − 1×(−48) − 1×(0) = −25 ± 1.8 kcal/mol

BaCl2 + MoCl6: no products of lower energy found

LaF3 + AlF3: no products of lower energy found